# Crystal structure (calculated, ±1.2 kcal/mol per atom)

Mg2WN2
Space group P-1 (No. 2), 10 atoms in the conventional cell
Cell: a = 4.296 Å, b = 5.149 Å, c = 6.055 Å, α = 106.41 °, β = 90.72 °, γ = 113.52 °
Mg ×2 at 0.6608 0.3204 0.5726; neighbours 5 N at 2.14–2.26 Å
Mg ×2 at 0.0035 0.9889 0.7335; neighbours 4 N at 2.10–2.19 Å
W ×2 at 0.3422 0.6371 0.9237; neighbours 3 N at 1.99–2.13 Å, 1 W at 2.63 Å
N ×2 at 0.1736 0.3517 0.6030; neighbours 1 W at 1.99 Å, 5 Mg at 2.10–2.17 Å
N ×2 at 0.4882 0.0075 0.2238; neighbours 2 W at 2.10–2.13 Å, 4 Mg at 2.14–2.26 Å
Volume 58.3 Å³ per formula unit, formation energy -54 kcal/mol